## Crystal structure (calculated, ±0.05 eV per atom)

### Mg16HSi8O32
Space group P1 (No. 1), 57 atoms in the conventional cell
Cell: a = 5.705 Å, b = 8.276 Å, c = 11.446 Å, α = 90.30 °, β = 90.06 °, γ = 90.33 °
Mg ×1 at 0.7522 0.7797 0.0007
Mg ×1 at 0.2517 0.2206 0.0000
Mg ×1 at 0.2518 0.2511 0.2475
Mg ×1 at 0.2534 0.2457 0.7523
Mg ×1 at 0.0190 0.9719 0.6269
Mg ×1 at 0.5039 0.0026 0.3764
Mg ×1 at 0.0058 0.0000 0.3750
Mg ×1 at 0.5065 0.0013 0.6237
Mg ×1 at 0.2649 0.2840 0.4937
Mg ×1 at 0.7478 0.7236 0.4980
Mg ×1 at 0.7451 0.7492 0.7522
Mg ×1 at 0.7515 0.7522 0.2487
Mg ×1 at 0.5015 0.5013 0.1223
Mg ×1 at 0.0011 0.5002 0.8790
Mg ×1 at 0.4995 0.4996 0.8803
Mg ×1 at 0.0019 0.5015 0.1221
Si ×1 at 0.7522 0.1322 0.8690
Si ×1 at 0.7515 0.1340 0.1295
Si ×1 at 0.2525 0.8680 0.1303
Si ×1 at 0.2515 0.8655 0.8713
Si ×1 at 0.2504 0.6360 0.3684
Si ×1 at 0.2501 0.6286 0.6297
Si ×1 at 0.7225 0.3844 0.6292
Si ×1 at 0.7526 0.3707 0.3663
H ×1 at 0.8986 0.1850 0.5534
O ×1 at 0.7529 0.0339 0.9990
O ×1 at 0.2522 0.9673 0.0004
O ×1 at 0.7514 0.5337 0.0004
O ×1 at 0.2510 0.4662 0.0002
O ×1 at 0.7547 0.0042 0.7583
O ×1 at 0.7528 0.0073 0.2397
O ×1 at 0.2530 0.9965 0.2403
O ×1 at 0.2539 0.9925 0.7605
O ×1 at 0.9607 0.2574 0.6161
O ×1 at 0.5157 0.2581 0.3701
O ×1 at 0.4899 0.7470 0.3726
O ×1 at 0.0074 0.7341 0.6275
O ×1 at 0.0123 0.7459 0.3726
O ×1 at 0.4863 0.7431 0.6272
O ×1 at 0.5006 0.2609 0.6263
O ×1 at 0.9905 0.2604 0.3738
O ×1 at 0.2491 0.5336 0.4975
O ×1 at 0.7420 0.4729 0.4974
O ×1 at 0.2516 0.0368 0.5020
O ×1 at 0.7600 0.9756 0.5027
O ×1 at 0.2520 0.5074 0.2589
O ×1 at 0.2460 0.4995 0.7386
O ×1 at 0.7471 0.4973 0.7436
O ×1 at 0.7524 0.4972 0.2575
O ×1 at 0.4904 0.7590 0.1272
O ×1 at 0.0115 0.7572 0.8724
O ×1 at 0.9910 0.2426 0.8692
O ×1 at 0.5135 0.2429 0.1264
O ×1 at 0.5141 0.2413 0.8719
O ×1 at 0.9906 0.2437 0.1268
O ×1 at 0.0133 0.7586 0.1273
O ×1 at 0.4886 0.7561 0.8738
Volume 540.4 Å³ per formula unit, formation energy -174.60 eV per formula unit